## Relaxed crystal structures (calculated, ±1.2 kcal/mol per atom)

### Mg3Mo
Space group Pmm2 (No. 25), 4 atoms in the conventional cell
Cell: a = 2.874 Å, b = 4.882 Å, c = 5.391 Å
Mg ×1; neighbours 8 Mg at 2.87–3.06 Å, 4 Mo at 3.05 Å
Mg ×1; neighbours 8 Mg at 2.86–3.25 Å, 4 Mo at 2.98 Å
Mg ×1; neighbours 10 Mg at 2.86–3.25 Å, 2 Mo at 2.89 Å
Mo ×1; neighbours 2 Mo at 2.87 Å, 10 Mg at 2.89–3.06 Å
Volume 75.6 Å³ per formula unit, formation energy 35 kcal/mol

---

### Mg15Mo
Space group P-6m2 (No. 187), 16 atoms in the conventional cell
Cell: a = 6.283 Å, c = 10.072 Å
Mg ×1; neighbours 12 Mg at 3.14–3.16 Å
Mg ×3; neighbours 10 Mg at 3.04–3.16 Å, 2 Mo at 3.14 Å
Mg ×3; neighbours 12 Mg at 3.09–3.21 Å
Mg ×6; neighbours 1 Mo at 2.97 Å, 11 Mg at 3.03–3.25 Å
Mg ×2; neighbours 12 Mg at 3.09–3.15 Å
Mo ×1; neighbours 12 Mg at 2.97–3.14 Å
Volume 344.4 Å³ per formula unit, formation energy 40 kcal/mol
Same arrangement of atoms: Mg15Ti, BaMg15, Mg15V, Mg15Cr

---

### MgMoN2
Space group P6_3/mmc (No. 194), 8 atoms in the conventional cell
Cell: a = 2.900 Å, c = 10.509 Å
Mg ×2; neighbours 6 N at 2.14 Å
Mo ×2; neighbours 6 N at 2.11 Å
N ×4; neighbours 3 Mo at 2.11 Å, 3 Mg at 2.14 Å
Volume 38.3 Å³ per formula unit, formation energy -89 kcal/mol
Same arrangement of atoms: FeTiN2

---

### Mg2MoN3
Space group C2/m (No. 12), 24 atoms in the conventional cell
Cell: a = 6.044 Å, b = 10.695 Å, c = 4.380 Å, β = 92.69 °
Mg ×8; neighbours 5 N at 2.10–2.21 Å
Mo ×4; neighbours 5 N at 1.89–2.30 Å, 1 Mo at 2.64 Å
N ×8; neighbours 1 Mo at 1.89 Å, 4 Mg at 2.11–2.21 Å
N ×4; neighbours 3 Mo at 1.98–2.30 Å, 2 Mg at 2.10 Å
Volume 70.7 Å³ per formula unit, formation energy -105 kcal/mol

---

### Mg3MoN4
Space group Pmn2_1 (No. 31), 16 atoms in the conventional cell
Cell: a = 6.715 Å, b = 5.806 Å, c = 5.227 Å
Mg ×4; neighbours 4 N at 2.06–2.10 Å
Mg ×2; neighbours 4 N at 2.07–2.11 Å
Mo ×2; neighbours 4 N at 1.84–1.87 Å
N ×2; neighbours 1 Mo at 1.86 Å, 3 Mg at 2.08–2.11 Å
N ×2; neighbours 1 Mo at 1.84 Å, 3 Mg at 2.06 Å
N ×4; neighbours 1 Mo at 1.87 Å, 3 Mg at 2.08–2.10 Å
Volume 101.9 Å³ per formula unit, formation energy -157 kcal/mol

---

### Mg3MoN4
Space group C2/m (No. 12), 32 atoms in the conventional cell
Cell: a = 9.058 Å, b = 7.109 Å, c = 6.017 Å, β = 90.51 °
Mg ×8; neighbours 5 N at 2.05–2.37 Å
Mg ×4; neighbours 5 N at 2.14–2.22 Å
Mo ×4; neighbours 4 N at 1.84–1.88 Å
N ×4; neighbours 1 Mo at 1.88 Å, 4 Mg at 2.10–2.16 Å
N ×8; neighbours 1 Mo at 1.88 Å, 4 Mg at 2.10–2.37 Å
N ×4; neighbours 1 Mo at 1.84 Å, 3 Mg at 2.05–2.22 Å
Volume 96.9 Å³ per formula unit, formation energy -152 kcal/mol